# Relaxed crystal structure (computed, ±1.2 kcal/mol per atom)

SrIn2P2
Space group P6_3/mmc (No. 194), 10 atoms in the conventional cell
Cell: a = 4.085 Å, c = 17.755 Å
Sr ×2 at 0.0000 0.0000 0.5000; neighbours 6 P at 3.05 Å, 6 In at 3.86 Å, 6 Sr at 4.08 Å
In ×4 at 0.3333 0.6667 0.6725; neighbours 3 P at 2.62 Å, 1 In at 2.75 Å, 3 Sr at 3.86 Å
P ×4 at 0.6667 0.3333 0.6087; neighbours 3 In at 2.62 Å, 3 Sr at 3.05 Å
Volume 128.3 Å³ per formula unit, formation energy -84 kcal/mol
Same arrangement of atoms: CaIn2P2, SrIn2As2, CaGa2P2, EuIn2As2